Crystal structures (computed, ±0.05 eV per atom)

InH4NS2O8
Space group P2_1 (No. 4), 64 atoms in the conventional cell
Cell: a = 8.456 Å, b = 10.287 Å, c = 9.797 Å, β = 103.84 °
In ×2 at 0.6108 0.2645 0.2886; neighbours 1 H at 1.69 Å, 5 O at 2.11–2.89 Å
In ×2 at 0.8159 0.0296 0.6804; neighbours 1 H at 1.66 Å, 5 O at 2.13–2.93 Å
H ×2 at 0.1948 0.1651 0.9916; neighbours 1 N at 1.02 Å
H ×2 at 0.6312 0.1872 0.9896; neighbours 1 O at 0.99 Å
H ×2 at 0.1284 0.2095 0.8126; neighbours 1 N at 1.03 Å
H ×2 at 0.2557 0.4134 0.4357; neighbours 1 In at 1.66 Å
H ×2 at 0.0757 0.2151 0.2949; neighbours 1 O at 1.01 Å
H ×2 at 0.7258 0.7354 0.4365; neighbours 1 O at 1.00 Å
H ×2 at 0.7087 0.7979 0.0710; neighbours 1 N at 1.04 Å
H ×2 at 0.4657 0.1764 0.1794; neighbours 1 In at 1.69 Å
S ×2 at 0.9620 0.2415 0.5157; neighbours 4 O at 1.43–1.51 Å
S ×2 at 0.4806 0.7167 0.4382; neighbours 4 O at 1.43–1.54 Å
S ×2 at 0.9312 0.3173 0.1119; neighbours 4 O at 1.43–1.55 Å
S ×2 at 0.4255 0.4987 0.0961; neighbours 4 O at 1.44–1.55 Å
N ×2 at 0.7193 0.4802 0.7810
N ×2 at 0.7939 0.7236 0.0896; neighbours 3 H at 1.02–1.04 Å
O ×2 at 0.4747 0.1044 0.4747; neighbours 1 S at 1.43 Å, 1 In at 2.89 Å
O ×2 at 0.7744 0.2660 0.1312; neighbours 1 S at 1.48 Å, 1 In at 2.30 Å
O ×2 at 0.9857 0.1756 0.6573; neighbours 1 S at 1.51 Å, 1 In at 2.13 Å
O ×2 at 0.9421 0.3787 0.5248; neighbours 1 S at 1.43 Å
O ×2 at 0.6587 0.1965 0.6818; neighbours 1 S at 1.47 Å, 1 In at 2.17 Å
O ×2 at 0.6190 0.7559 0.3693; neighbours 1 H at 1.00 Å, 1 S at 1.54 Å
O ×2 at 0.5547 0.4670 0.2207; neighbours 1 S at 1.47 Å, 1 In at 2.20 Å
O ×2 at 0.4313 0.4219 0.9749; neighbours 1 S at 1.44 Å
O ×2 at 0.7374 0.9939 0.8762; neighbours 1 S at 1.47 Å, 1 In at 2.21 Å
O ×2 at 0.1025 0.2037 0.4599; neighbours 1 S at 1.47 Å
O ×2 at 0.9580 0.4465 0.1776; neighbours 1 S at 1.47 Å, 1 In at 2.25 Å
O ×2 at 0.0687 0.2262 0.1914; neighbours 1 H at 1.01 Å, 1 S at 1.55 Å
O ×2 at 0.8146 0.1775 0.4244; neighbours 1 S at 1.50 Å, 2 In at 2.11–2.93 Å
O ×2 at 0.5363 0.1425 0.9297; neighbours 1 H at 0.99 Å, 1 S at 1.55 Å
O ×2 at 0.5504 0.3295 0.4780; neighbours 1 S at 1.48 Å, 1 In at 2.15 Å
O ×2 at 0.9425 0.3110 0.9692; neighbours 1 S at 1.43 Å
Volume 206.9 Å³ per formula unit, formation energy -14.85 eV per formula unit

---

MoWTeSe3
Space group P3m1 (No. 156), 12 atoms in the conventional cell
Cell: a = 3.332 Å, c = 35.938 Å
Te ×1 at 0.3333 0.6667 0.4151; neighbours 3 Mo at 2.69 Å
Te ×1 at 0.3333 0.6667 0.5193; neighbours 3 Mo at 2.68 Å
Mo ×1 at 0.0000 0.0000 0.4672; neighbours 6 Te at 2.68 Å, 6 Mo at 3.33 Å
Mo ×1 at 0.3333 0.6667 0.2788; neighbours 6 Se at 2.53 Å
W ×1 at 0.0000 0.0000 0.1000; neighbours 6 Se at 2.53 Å
W ×1 at 0.3333 0.6667 0.6570; neighbours 6 Se at 2.54 Å
Se ×1 at 0.0000 0.0000 0.3246; neighbours 3 Mo at 2.53 Å
Se ×1 at 0.0000 0.0000 0.7029; neighbours 3 W at 2.54 Å
Se ×1 at 0.3333 0.6667 0.0540; neighbours 3 W at 2.53 Å
Se ×1 at 0.3333 0.6667 0.1460; neighbours 3 W at 2.54 Å
Se ×1 at 0.0000 0.0000 0.2329; neighbours 3 Mo at 2.53 Å
Se ×1 at 0.0000 0.0000 0.6109; neighbours 3 W at 2.54 Å
Volume 172.7 Å³ per formula unit, formation energy -3.30 eV per formula unit

---

LiLuIn2
Space group Fm-3m (No. 225), 16 atoms in the conventional cell
Cell: a = 7.070 Å
Li ×4 at 0.0000 0.0000 0.0000; neighbours 8 In at 3.06 Å, 6 Lu at 3.53 Å
Lu ×4 at 0.0000 0.5000 0.0000; neighbours 8 In at 3.06 Å, 6 Li at 3.53 Å
In ×8 at 0.7500 0.7500 0.2500; neighbours 4 Li at 3.06 Å, 4 Lu at 3.06 Å, 6 In at 3.53 Å
Volume 88.3 Å³ per formula unit, formation energy -1.57 eV per formula unit
Same arrangement of atoms: CrOs2Si, Er2RuPd, Ti2MnIr, BaSrEu2

---

CePtGa3
Space group I-4m2 (No. 119), 10 atoms in the conventional cell
Cell: a = 4.156 Å, c = 10.674 Å
Ce ×2 at 0.0000 0.0000 0.0000; neighbours 12 Ga at 3.18–3.38 Å, 4 Pt at 3.38 Å, 4 Ce at 4.16 Å
Ga ×4 at 0.5000 0.5000 0.1143; neighbours 3 Ga at 2.44–2.53 Å, 2 Pt at 2.53 Å, 4 Ce at 3.18 Å
Ga ×2 at 0.0000 0.5000 0.2500; neighbours 4 Ga at 2.53 Å, 4 Pt at 2.94 Å, 4 Ce at 3.38 Å
Pt ×2 at 0.5000 0.0000 0.2500; neighbours 8 Ga at 2.53–2.94 Å, 4 Ce at 3.38 Å
Volume 92.2 Å³ per formula unit, formation energy -4.10 eV per formula unit
Same arrangement of atoms: YbCuGa3, CeZnGa3, CeCuAl3, YCuGa3

---

SrCaTiNbO6
Space group F-43m (No. 216), 40 atoms in the conventional cell
Cell: a = 7.870 Å
Sr ×4 at 0.2500 0.7500 0.2500; neighbours 12 O at 2.78 Å
Ca ×4 at 0.2500 0.2500 0.2500; neighbours 12 O at 2.78 Å
Ti ×4 at 0.5000 0.0000 0.0000; neighbours 6 O at 1.96 Å
Nb ×4 at 0.0000 0.0000 0.0000; neighbours 6 O at 1.98 Å
O ×24 at 0.2515 0.0000 0.0000; neighbours 1 Ti at 1.96 Å, 1 Nb at 1.98 Å, 2 Ca at 2.78 Å, 2 Sr at 2.78 Å
Volume 121.9 Å³ per formula unit, formation energy -32.49 eV per formula unit
Same arrangement of atoms: SrTbEuSbO6, BaEuYBiO6, SrEuZrSbO6, KLaMnWO6

---

Rb2CuH12S2O14
Space group P2_1/c (No. 14), 62 atoms in the conventional cell
Cell: a = 6.173 Å, b = 12.203 Å, c = 9.189 Å, β = 105.05 °
Rb ×4 at 0.1546 0.3483 0.3824; neighbours 9 O at 2.90–3.65 Å
Cu ×2 at 0.5000 0.5000 0.0000; neighbours 6 O at 1.95–2.31 Å
H ×4 at 0.1833 0.6395 0.9660; neighbours 1 O at 0.98 Å
H ×4 at 0.1688 0.5586 0.0959; neighbours 1 O at 0.98 Å
H ×4 at 0.5766 0.3995 0.2900; neighbours 1 O at 0.98 Å
H ×4 at 0.4182 0.3752 0.7683; neighbours 1 O at 0.98 Å
H ×4 at 0.1863 0.4086 0.8005; neighbours 1 O at 0.98 Å
H ×4 at 0.4912 0.6917 0.8309; neighbours 1 O at 0.98 Å
S ×4 at 0.2235 0.8630 0.8902; neighbours 4 O at 1.47–1.48 Å
O ×4 at 0.6575 0.6121 0.1519; neighbours 2 H at 0.98 Å, 1 Cu at 2.02 Å, 1 Rb at 3.15 Å
O ×4 at 0.4736 0.1169 0.6923; neighbours 2 H at 0.98 Å, 1 Cu at 2.31 Å, 1 Rb at 2.98 Å
O ×4 at 0.5570 0.3313 0.6337; neighbours 1 S at 1.48 Å, 1 Rb at 2.93 Å
O ×4 at 0.2101 0.9367 0.4998; neighbours 2 H at 0.98 Å, 1 Cu at 1.95 Å
O ×4 at 0.9010 0.4310 0.7383; neighbours 1 S at 1.48 Å, 1 Rb at 2.90 Å
O ×4 at 0.7452 0.4271 0.4708; neighbours 1 S at 1.47 Å, 3 Rb at 3.01–3.65 Å
O ×4 at 0.0898 0.7638 0.8975; neighbours 1 S at 1.48 Å, 2 Rb at 2.96–3.00 Å
Volume 334.2 Å³ per formula unit, formation energy -43.89 eV per formula unit

---

La8Mn7O24
Space group P1 (No. 1), 39 atoms in the conventional cell
Cell: a = 7.737 Å, b = 7.818 Å, c = 9.400 Å, α = 114.17 °, β = 113.96 °, γ = 90.28 °
La ×1 at 0.1264 0.6076 0.7584; neighbours 12 O at 2.40–3.30 Å
La ×1 at 0.3949 0.8740 0.2430; neighbours 12 O at 2.40–3.20 Å
La ×1 at 0.8712 0.8755 0.2421; neighbours 12 O at 2.40–3.20 Å
La ×1 at 0.6065 0.5974 0.7605; neighbours 12 O at 2.45–3.31 Å
La ×1 at 0.6039 0.1265 0.7573; neighbours 12 O at 2.40–3.21 Å
La ×1 at 0.8750 0.3910 0.2409; neighbours 12 O at 2.38–3.26 Å
La ×1 at 0.3940 0.4045 0.2393; neighbours 12 O at 2.45–3.30 Å
La ×1 at 0.1263 0.1204 0.7559; neighbours 12 O at 2.42–3.19 Å
Mn ×1 at 0.9999 0.5001 0.9992; neighbours 6 O at 1.85–1.93 Å
Mn ×1 at 0.7487 0.2514 0.4987; neighbours 6 O at 1.91–2.06 Å
Mn ×1 at 0.2416 0.2430 0.4872; neighbours 6 O at 1.83–2.07 Å
Mn ×1 at 0.4996 0.9998 0.0002; neighbours 6 O at 1.85–1.94 Å
Mn ×1 at 0.2508 0.7478 0.4997; neighbours 6 O at 1.90–2.02 Å
Mn ×1 at 0.7575 0.7556 0.5108; neighbours 6 O at 1.83–1.96 Å
Mn ×1 at 0.9993 1.0000 0.9995; neighbours 6 O at 1.89–2.06 Å
O ×1 at 0.7638 0.0468 0.0369; neighbours 2 Mn at 1.94–2.00 Å, 4 La at 2.46–3.24 Å
O ×1 at 0.5826 0.1537 0.2470; neighbours 2 Mn at 1.93–1.97 Å, 4 La at 2.46–3.13 Å
O ×1 at 0.1473 0.0741 0.2414; neighbours 2 Mn at 1.90–1.93 Å, 4 La at 2.48–3.26 Å
O ×1 at 0.5374 0.7810 0.0307; neighbours 1 Mn at 1.85 Å, 4 La at 2.40–3.00 Å
O ×1 at 0.7425 0.5319 0.5438; neighbours 2 Mn at 1.91–2.06 Å, 4 La at 2.53–3.19 Å
O ×1 at 0.9702 0.2553 0.4563; neighbours 2 Mn at 1.91–2.01 Å, 4 La at 2.51–3.19 Å
O ×1 at 0.5220 0.2386 0.5314; neighbours 2 Mn at 1.91–2.04 Å, 4 La at 2.47–3.30 Å
O ×1 at 0.2512 0.5462 0.0308; neighbours 1 Mn at 1.85 Å, 4 La at 2.40–3.10 Å
O ×1 at 0.0837 0.6512 0.2445; neighbours 2 Mn at 1.92–2.00 Å, 4 La at 2.41–3.09 Å
O ×1 at 0.9504 0.7227 0.9612; neighbours 2 Mn at 1.92–2.05 Å, 4 La at 2.45–3.20 Å
O ×1 at 0.3339 0.3821 0.7228; neighbours 1 Mn at 1.83 Å, 4 La at 2.40–2.91 Å
O ×1 at 0.7670 0.9801 0.4724; neighbours 2 Mn at 1.94–2.05 Å, 4 La at 2.45–3.21 Å
O ×1 at 0.6679 0.6130 0.2752; neighbours 1 Mn at 1.83 Å, 4 La at 2.38–2.96 Å
O ×1 at 0.2396 0.0027 0.5289; neighbours 2 Mn at 1.90–2.07 Å, 4 La at 2.47–3.18 Å
O ×1 at 0.0496 0.2779 0.0381; neighbours 2 Mn at 1.93–2.06 Å, 4 La at 2.45–3.20 Å
O ×1 at 0.9169 0.3495 0.7523; neighbours 2 Mn at 1.93–1.98 Å, 4 La at 2.42–3.10 Å
O ×1 at 0.4924 0.7641 0.4694; neighbours 2 Mn at 1.93–2.01 Å, 4 La at 2.46–3.31 Å
O ×1 at 0.7493 0.4548 0.9690; neighbours 1 Mn at 1.85 Å, 4 La at 2.40–3.06 Å
O ×1 at 0.0173 0.7449 0.5457; neighbours 2 Mn at 1.91–2.02 Å, 4 La at 2.50–3.20 Å
O ×1 at 0.4622 0.2189 0.9710; neighbours 1 Mn at 1.85 Å, 4 La at 2.42–3.00 Å
O ×1 at 0.2548 0.4879 0.4591; neighbours 2 Mn at 1.91–2.04 Å, 4 La at 2.56–3.15 Å
O ×1 at 0.8511 0.9293 0.7595; neighbours 2 Mn at 1.89–1.96 Å, 4 La at 2.46–3.30 Å
O ×1 at 0.4160 0.8461 0.7561; neighbours 2 Mn at 1.91–2.00 Å, 4 La at 2.45–3.11 Å
O ×1 at 0.2353 0.9528 0.9636; neighbours 2 Mn at 1.94–2.00 Å, 4 La at 2.47–3.25 Å
Volume 463.9 Å³ per formula unit, formation energy -116.24 eV per formula unit

---

CaAl2SiO6
Space group P2/c (No. 13), 40 atoms in the conventional cell
Cell: a = 5.255 Å, b = 8.630 Å, c = 9.568 Å, β = 105.70 °
Ca ×2 at 0.0000 0.9355 0.7500; neighbours 8 O at 2.38–2.51 Å
Ca ×2 at 0.5000 0.4421 0.2500; neighbours 8 O at 2.40–2.55 Å
Al ×4 at 0.1760 0.6529 0.9661; neighbours 4 O at 1.71–1.77 Å
Al ×2 at 0.0000 0.3439 0.7500; neighbours 6 O at 1.83–2.14 Å
Al ×2 at 0.5000 0.8389 0.2500; neighbours 6 O at 1.90–1.98 Å
Si ×4 at 0.6738 0.1526 0.4577; neighbours 4 O at 1.61–1.64 Å
O ×4 at 0.7640 0.1580 0.6359; neighbours 1 Si at 1.64 Å, 2 Al at 1.98–2.14 Å, 1 Ca at 2.38 Å
O ×4 at 0.6949 0.9871 0.3830; neighbours 1 Si at 1.61 Å, 1 Al at 1.90 Å, 1 Ca at 2.40 Å
O ×4 at 0.3802 0.2239 0.3952; neighbours 1 Si at 1.62 Å, 1 Al at 1.77 Å, 2 Ca at 2.51 Å
O ×4 at 0.2678 0.6776 0.1538; neighbours 3 Al at 1.74–1.91 Å, 1 Ca at 2.42 Å
O ×4 at 0.1967 0.4785 0.8842; neighbours 2 Al at 1.71–1.83 Å, 1 Ca at 2.40 Å
O ×4 at 0.8651 0.7354 0.8934; neighbours 1 Si at 1.63 Å, 1 Al at 1.74 Å, 2 Ca at 2.43–2.55 Å
Volume 104.4 Å³ per formula unit, formation energy -34.48 eV per formula unit

Crystal structure (±5 kJ/mol per atom)

KCaH16AsO12
Space group Amm2 (No. 38), 62 atoms in the conventional cell
Cell: a = 7.067 Å, b = 7.065 Å, c = 11.649 Å
K ×2 at 0.5000 0.0000 0.6874; neighbours 8 O at 2.73–2.90 Å
Ca ×2 at 0.5000 0.0000 0.9953; neighbours 8 O at 2.45–2.48 Å
As ×2 at 0.0000 0.0000 0.3705; neighbours 4 O at 1.69 Å
H ×8 at 0.2295 0.8485 0.1687; neighbours 1 O at 0.98 Å
H ×8 at 0.3896 0.8512 0.3462; neighbours 1 O at 0.98 Å
H ×8 at 0.1442 0.1099 0.8892; neighbours 1 O at 0.98 Å
H ×8 at 0.1772 0.2449 0.5533; neighbours 1 O at 0.98 Å
O ×4 at 0.0000 0.8007 0.4507; neighbours 1 As at 1.69 Å
O ×4 at 0.1983 0.0000 0.2895; neighbours 1 As at 1.69 Å
O ×4 at 0.5000 0.7764 0.3680; neighbours 2 H at 0.98 Å, 1 Ca at 2.45 Å, 1 K at 2.87 Å
O ×8 at 0.2835 0.2866 0.6011; neighbours 2 H at 0.98 Å, 1 Ca at 2.48 Å, 1 K at 2.73 Å
O ×4 at 0.2219 0.0000 0.8703; neighbours 2 H at 0.98 Å, 1 Ca at 2.45 Å, 1 K at 2.90 Å
Volume 290.8 Å³ per formula unit, formation energy -4265 kJ/mol